# Crystal structures (calculated, ±0.7 kcal/mol per atom)

### LiFeSiO4
Space group Pnma (No. 62), 28 atoms in the conventional cell
Cell: a = 8.966 Å, b = 6.192 Å, c = 4.825 Å
Li ×4 at 0.3331 0.7500 0.9799
Fe ×4 at 0.0000 0.5000 0.0000
Si ×4 at 0.3217 0.2500 0.9761
O ×4 at 0.8608 0.7500 0.0939
O ×4 at 0.1263 0.7500 0.8036
O ×8 at 0.8815 0.4656 0.6735
Volume 67.0 Å³ per formula unit, formation energy -400 kcal/mol

### TlBrO3
Space group P1 (No. 1), 5 atoms in the conventional cell
Cell: a = 3.490 Å, b = 3.777 Å, c = 6.586 Å, α = 86.72 °, β = 83.71 °, γ = 63.56 °
Tl ×1 at 0.2491 0.8885 0.9633
Br ×1 at 0.8116 0.3007 0.5184
O ×1 at 0.5772 0.2556 0.8564
O ×1 at 0.0534 0.3381 0.2487
O ×1 at 0.8007 0.7251 0.1673
Volume 77.3 Å³ per formula unit, formation energy -17 kcal/mol

### K2MoO2F5
Space group C2 (No. 5), 40 atoms in the conventional cell
Cell: a = 8.758 Å, b = 8.802 Å, c = 9.054 Å, β = 90.10 °
K ×4 at 0.7570 0.9791 0.2818
K ×2 at 0.5000 0.2154 0.0000
K ×2 at 0.5000 0.7442 0.0000
Mo ×4 at 0.2470 0.9799 0.2280
O ×4 at 0.2265 0.9839 0.4127
O ×4 at 0.5269 0.2435 0.5621
F ×4 at 0.2803 0.9791 0.0059
F ×4 at 0.4704 0.9764 0.2242
F ×4 at 0.2477 0.7593 0.1990
F ×4 at 0.2503 0.2000 0.1949
F ×4 at 0.0306 0.9807 0.1729
Volume 174.5 Å³ per formula unit, formation energy -586 kcal/mol

### LiFe5TiO8
Space group P-1 (No. 2), 15 atoms in the conventional cell
Cell: a = 5.844 Å, b = 5.868 Å, c = 6.118 Å, α = 91.99 °, β = 115.89 °, γ = 119.86 °
Li ×1 at 0.0000 0.0000 0.0000
Ti ×1 at 0.5000 0.5000 0.0000
Fe ×2 at 0.7326 0.8395 0.5596
Fe ×1 at 0.5000 0.0000 0.0000
Fe ×1 at 0.0000 0.5000 0.0000
Fe ×1 at 0.0000 0.5000 0.5000
O ×2 at 0.0274 0.7482 0.7658
O ×2 at 0.0454 0.2596 0.7736
O ×2 at 0.5216 0.7449 0.7817
O ×2 at 0.4698 0.7421 0.2016
Volume 154.9 Å³ per formula unit, formation energy -643 kcal/mol

# Crystal structures (±0.05 eV per atom)

### Tb2Mo3O12
Space group Pba2 (No. 32), 68 atoms in the conventional cell
Cell: a = 10.288 Å, b = 10.333 Å, c = 10.635 Å
Tb ×4 at 0.4917 0.6870 0.2637; neighbours 7 O at 2.25–2.41 Å
Tb ×4 at 0.1874 0.5051 0.7380; neighbours 7 O at 2.25–2.41 Å
Mo ×4 at 0.2413 0.7579 0.0003; neighbours 4 O at 1.76 Å
Mo ×4 at 0.0031 0.7939 0.6432; neighbours 4 O at 1.75–1.80 Å
Mo ×4 at 0.2044 0.5130 0.3572; neighbours 4 O at 1.75–1.80 Å
O ×4 at 0.1665 0.6451 0.8997; neighbours 1 Mo at 1.76 Å, 1 Tb at 2.26 Å
O ×4 at 0.3534 0.6794 0.0995; neighbours 1 Mo at 1.76 Å, 1 Tb at 2.25 Å
O ×4 at 0.3193 0.8755 0.9073; neighbours 1 Mo at 1.76 Å, 1 Tb at 2.25 Å
O ×4 at 0.1220 0.8323 0.0939; neighbours 1 Mo at 1.76 Å, 1 Tb at 2.26 Å
O ×4 at 0.3843 0.6149 0.7217; neighbours 1 Mo at 1.75 Å, 1 Tb at 2.33 Å
O ×4 at 0.3887 0.8885 0.2904; neighbours 1 Mo at 1.75 Å, 1 Tb at 2.35 Å
O ×4 at 0.6904 0.9897 0.5209; neighbours 1 Mo at 1.75 Å, 1 Tb at 2.31 Å
O ×4 at 0.9749 0.8051 0.4811; neighbours 1 Mo at 1.75 Å, 1 Tb at 2.32 Å
O ×4 at 0.6279 0.5066 0.3125; neighbours 1 Mo at 1.80 Å, 2 Tb at 2.39–2.41 Å
O ×4 at 0.9932 0.6273 0.6912; neighbours 1 Mo at 1.80 Å, 2 Tb at 2.36–2.41 Å
O ×4 at 0.6612 0.6546 0.6789; neighbours 1 Mo at 1.75 Å, 1 Tb at 2.36 Å
O ×4 at 0.6581 0.8322 0.3066; neighbours 1 Mo at 1.75 Å, 1 Tb at 2.32 Å
Volume 282.7 Å³ per formula unit, formation energy -44.46 eV per formula unit

### Li2ZnCdP2
Space group R3m (No. 160), 18 atoms in the conventional cell
Cell: a = 4.163 Å, c = 20.451 Å
Li ×3 at 0.6667 0.3333 0.4598; neighbours 4 P at 2.56–2.68 Å, 3 Zn at 2.93 Å, 3 Cd at 2.96 Å
Li ×3 at 0.0000 0.0000 0.6243; neighbours 4 P at 2.47–2.52 Å, 3 Zn at 2.94 Å, 3 Cd at 2.96 Å
Zn ×3 at 0.3333 0.6667 0.5418; neighbours 4 P at 2.46–2.53 Å, 6 Li at 2.93 Å
Cd ×3 at 0.0000 0.0000 0.3754; neighbours 4 P at 2.59–2.62 Å, 6 Li at 2.96 Å
P ×3 at 0.3333 0.6667 0.6620; neighbours 1 Zn at 2.46 Å, 4 Li at 2.52–2.68 Å, 3 Cd at 2.59 Å
P ×3 at 0.0000 0.0000 0.5034; neighbours 4 Li at 2.47–2.56 Å, 3 Zn at 2.53 Å, 1 Cd at 2.62 Å
Volume 102.3 Å³ per formula unit, formation energy -3.46 eV per formula unit

### H6PNO4
Space group Fdd2 (No. 43), 96 atoms in the conventional cell
Cell: a = 10.377 Å, b = 10.727 Å, c = 7.528 Å
P ×8 at 0.7500 0.2500 0.7648; neighbours 4 O at 1.50–1.58 Å
H ×16 at 0.3150 0.2015 0.6675; neighbours 1 N at 1.03 Å
H ×16 at 0.0491 0.4378 0.0723; neighbours 1 N at 1.02 Å
H ×16 at 0.9325 0.2838 0.6298; neighbours 1 O at 1.01 Å
N ×8 at 0.2500 0.2500 0.7444; neighbours 4 H at 1.02 Å
O ×16 at 0.8663 0.2146 0.6387; neighbours 1 H at 1.01 Å, 1 P at 1.58 Å
O ×16 at 0.0358 0.3852 0.6177; neighbours 1 P at 1.50 Å
Volume 104.7 Å³ per formula unit, formation energy -15.86 eV per formula unit

### Co6O5F7
Space group P1 (No. 1), 18 atoms in the conventional cell
Cell: a = 4.537 Å, b = 5.467 Å, c = 7.629 Å, α = 86.43 °, β = 89.76 °, γ = 88.59 °
Co ×1 at 0.5170 0.5141 0.0128; neighbours 3 O at 1.79–2.03 Å, 3 F at 1.99–2.06 Å
Co ×1 at 0.4835 0.1735 0.3342; neighbours 2 O at 1.83–1.95 Å, 4 F at 2.00–2.02 Å
Co ×1 at 0.5531 0.8316 0.6562; neighbours 3 O at 1.85–1.90 Å, 3 F at 2.08–2.12 Å
Co ×1 at 0.9734 0.3426 0.6833; neighbours 2 O at 1.76–1.96 Å, 4 F at 2.01–2.08 Å
Co ×1 at 0.9887 0.6686 0.3256; neighbours 3 O at 1.90–1.95 Å, 3 F at 2.02–2.09 Å
Co ×1 at 0.9725 0.9778 0.9846; neighbours 2 O at 1.83–1.89 Å, 4 F at 1.93–2.11 Å
O ×1 at 0.7992 0.0338 0.7696; neighbours 3 Co at 1.83–1.96 Å
O ×1 at 0.7989 0.6992 0.0967; neighbours 3 Co at 1.79–1.95 Å
O ×1 at 0.6994 0.5338 0.7705; neighbours 3 Co at 1.76–2.02 Å
O ×1 at 0.6990 0.8778 0.4230; neighbours 3 Co at 1.90–1.95 Å
O ×1 at 0.2992 0.4549 0.2434; neighbours 3 Co at 1.83–2.03 Å
F ×1 at 0.8017 0.3679 0.4406; neighbours 3 Co at 2.01 Å
F ×1 at 0.7106 0.1987 0.1061; neighbours 3 Co at 1.95–2.02 Å
F ×1 at 0.2887 0.1390 0.5707; neighbours 3 Co at 2.01–2.11 Å
F ×1 at 0.3000 0.7956 0.8902; neighbours 3 Co at 1.93–2.12 Å
F ×1 at 0.2028 0.9605 0.2161; neighbours 3 Co at 2.00–2.05 Å
F ×1 at 0.2114 0.2937 0.9079; neighbours 3 Co at 2.03–2.11 Å
F ×1 at 0.2008 0.6371 0.5686; neighbours 3 Co at 2.08 Å
Volume 188.8 Å³ per formula unit, formation energy -29.78 eV per formula unit

### GdErCo4
Space group F-43m (No. 216), 24 atoms in the conventional cell
Cell: a = 7.186 Å
Gd ×4 at 0.7500 0.7500 0.7500; neighbours 12 Co at 2.98 Å, 4 Er at 3.11 Å
Er ×4 at 0.5000 0.5000 0.5000; neighbours 12 Co at 2.98 Å, 4 Gd at 3.11 Å
Co ×16 at 0.8747 0.1253 0.8747; neighbours 6 Co at 2.53 Å, 3 Er at 2.98 Å, 3 Gd at 2.98 Å
Volume 92.8 Å³ per formula unit, formation energy -1.15 eV per formula unit

### Nb3V5Ir4B8
Space group Pm (No. 6), 20 atoms in the conventional cell
Cell: a = 7.235 Å, b = 3.220 Å, c = 9.279 Å, β = 90.07 °
Nb ×1 at 0.3240 0.0000 0.8711; neighbours 5 B at 2.38–2.50 Å, 5 Ir at 2.76–2.83 Å, 4 V at 2.82–3.09 Å, 3 Nb at 3.22–3.50 Å
Nb ×1 at 0.6761 0.0000 0.1296; neighbours 5 B at 2.38–2.56 Å, 5 Ir at 2.75–2.81 Å, 4 V at 2.82–3.07 Å, 3 Nb at 3.22–3.50 Å
Nb ×1 at 0.8246 0.5000 0.6277; neighbours 5 B at 2.38–2.50 Å, 5 Ir at 2.75–2.81 Å, 5 V at 2.83–3.52 Å, 2 Nb at 3.22 Å
V ×1 at 0.1802 0.5000 0.3695; neighbours 5 B at 2.32–2.49 Å, 5 Ir at 2.74–2.75 Å, 6 V at 2.78–3.22 Å, 1 Nb at 3.52 Å
V ×1 at 0.0738 0.0000 0.1402; neighbours 7 B at 2.29–2.46 Å, 3 Ir at 2.67–2.75 Å, 5 V at 2.76–3.22 Å, 2 Nb at 2.88–3.09 Å
V ×1 at 0.9297 0.0000 0.8645; neighbours 7 B at 2.28–2.56 Å, 3 Ir at 2.69–2.83 Å, 3 V at 2.76–3.22 Å, 4 Nb at 2.83–3.07 Å
V ×1 at 0.5695 0.5000 0.3642; neighbours 7 B at 2.29–2.56 Å, 4 V at 2.71–3.22 Å, 3 Ir at 2.73–2.77 Å, 3 Nb at 2.82–3.06 Å
V ×1 at 0.4272 0.5000 0.6346; neighbours 7 B at 2.28–2.52 Å, 3 Ir at 2.68–2.81 Å, 4 V at 2.71–3.22 Å, 3 Nb at 2.82–2.88 Å
B ×1 at 0.3803 0.0000 0.4602; neighbours 2 B at 1.77–1.82 Å, 1 Ir at 2.24 Å, 6 V at 2.29–2.32 Å
B ×1 at 0.6117 0.0000 0.5362; neighbours 2 B at 1.81 Å, 4 V at 2.28 Å, 1 Ir at 2.32 Å, 2 Nb at 2.38 Å
B ×1 at 0.8886 0.5000 0.0397; neighbours 2 B at 1.78–1.82 Å, 4 V at 2.29–2.31 Å, 1 Ir at 2.30 Å, 2 Nb at 2.38 Å
B ×1 at 0.1134 0.5000 0.9627; neighbours 2 B at 1.78–1.83 Å, 4 V at 2.28–2.32 Å, 1 Ir at 2.29 Å, 2 Nb at 2.38 Å
B ×1 at 0.3716 0.0000 0.2694; neighbours 1 B at 1.77 Å, 2 Ir at 2.18 Å, 5 V at 2.32–2.46 Å, 1 Nb at 2.56 Å
B ×1 at 0.6200 0.0000 0.7314; neighbours 1 B at 1.81 Å, 2 Ir at 2.19 Å, 3 V at 2.31–2.56 Å, 3 Nb at 2.39–2.50 Å
B ×1 at 0.8822 0.5000 0.2356; neighbours 1 B at 1.82 Å, 2 Ir at 2.16 Å, 4 V at 2.30–2.56 Å, 2 Nb at 2.40 Å
B ×1 at 0.1213 0.5000 0.7652; neighbours 1 B at 1.83 Å, 2 Ir at 2.19 Å, 3 V at 2.32–2.52 Å, 3 Nb at 2.39–2.50 Å
Ir ×1 at 0.8728 0.0000 0.3910; neighbours 3 B at 2.16–2.32 Å, 5 V at 2.73–2.75 Å, 3 Ir at 2.74–3.22 Å, 3 Nb at 2.75–2.81 Å
Ir ×1 at 0.1335 0.0000 0.6049; neighbours 3 B at 2.19–2.24 Å, 5 V at 2.68–2.83 Å, 3 Ir at 2.74–3.22 Å, 3 Nb at 2.76–2.83 Å
Ir ×1 at 0.3665 0.5000 0.1110; neighbours 3 B at 2.18–2.29 Å, 4 V at 2.67–2.77 Å, 4 Nb at 2.76 Å, 3 Ir at 2.81–3.22 Å
Ir ×1 at 0.6331 0.5000 0.8912; neighbours 3 B at 2.19–2.30 Å, 3 V at 2.69–2.81 Å, 5 Nb at 2.75–2.81 Å, 3 Ir at 2.81–3.22 Å
Volume 216.2 Å³ per formula unit, formation energy -14.03 eV per formula unit